Crystal structure (computed, ±0.05 eV/atom)

### MnNiGa2
Space group Fm-3m (No. 225), 16 atoms in the conventional cell
Cell: a = 5.945 Å
Mn ×4 at 0.5000 0.0000 0.0000; neighbours 8 Ga at 2.57 Å, 6 Ni at 2.97 Å
Ga ×8 at 0.7500 0.2500 0.7500; neighbours 4 Ni at 2.57 Å, 4 Mn at 2.57 Å, 6 Ga at 2.97 Å
Ni ×4 at 0.0000 0.5000 0.5000; neighbours 8 Ga at 2.57 Å, 6 Mn at 2.97 Å
Volume 52.5 Å³ per formula unit, formation energy -0.230 eV/atom


Crystal structures (±3 kJ/mol per atom)

### Rb2Te
Space group P2_1/c (No. 14), 12 atoms in the conventional cell
Cell: a = 5.459 Å, b = 8.917 Å, c = 12.191 Å, β = 116.43 °
Rb ×4 at 0.4249 0.5311 0.1759; neighbours 5 Te at 3.74–4.06 Å, 12 Rb at 4.11–5.46 Å
Rb ×4 at 0.8211 0.8506 0.0709; neighbours 4 Te at 3.52–3.61 Å, 10 Rb at 4.11–5.46 Å
Te ×4 at 0.1340 0.7483 0.8828; neighbours 9 Rb at 3.52–4.06 Å
Volume 132.9 Å³ per formula unit, formation energy -338 kJ/mol

### Na2PtS2
Space group Cmc2_1 (No. 36), 20 atoms in the conventional cell
Cell: a = 3.536 Å, b = 10.323 Å, c = 10.776 Å
Na ×4 at 0.5000 0.1719 0.0920; neighbours 6 S at 2.91–3.23 Å
Na ×4 at 0.5000 0.4325 0.8779; neighbours 5 S at 2.79–2.97 Å
Pt ×4 at 0.0000 0.3646 0.2544; neighbours 4 S at 2.35 Å
S ×4 at 0.0000 0.0497 0.6361; neighbours 2 Pt at 2.35 Å, 5 Na at 2.79–2.93 Å
S ×4 at 0.0000 0.2206 0.8736; neighbours 2 Pt at 2.36 Å, 6 Na at 2.81–3.23 Å
Volume 98.3 Å³ per formula unit, formation energy -466 kJ/mol